Relaxed crystal structures (computed, from a machine-learned potential, ±0.05 eV/atom)

EuZn2As2
Space group P-3m1 (No. 164), 5 atoms in the conventional cell
Cell: a = 4.199 Å, c = 7.131 Å
Eu ×1 at 0.0000 0.0000 0.0000; neighbours 6 As at 3.08 Å, 6 Zn at 3.58 Å, 6 Eu at 4.20 Å
Zn ×2 at 0.6667 0.3333 0.3698; neighbours 4 As at 2.53–2.60 Å, 3 Eu at 3.58 Å
As ×2 at 0.6667 0.3333 0.7338; neighbours 4 Zn at 2.53–2.60 Å, 3 Eu at 3.08 Å
Volume 108.9 Å³ per formula unit, formation energy -0.828 eV/atom

---

Eu2Zn2As3
Space group C2/m (No. 12), 28 atoms in the conventional cell
Cell: a = 15.934 Å, b = 4.236 Å, c = 11.839 Å, β = 126.47 °
Eu ×4 at 0.2670 0.0000 0.1641; neighbours 6 As at 3.03–3.08 Å, 5 Zn at 3.47–3.61 Å, 6 Eu at 3.75–4.34 Å
Eu ×4 at 0.8946 0.5000 0.5509; neighbours 8 As at 3.13–3.94 Å, 3 Zn at 3.31–3.36 Å, 7 Eu at 3.75–4.54 Å
Zn ×4 at 0.0400 0.0000 0.8138; neighbours 4 As at 2.54–2.63 Å, 5 Eu at 3.31–3.61 Å
Zn ×4 at 0.9100 0.5000 0.8469; neighbours 4 As at 2.52–2.66 Å, 1 Zn at 3.00 Å, 3 Eu at 3.36–3.47 Å
As ×4 at 0.5777 0.5000 0.6257; neighbours 1 As at 2.50 Å, 1 Zn at 2.63 Å, 6 Eu at 3.08–3.27 Å
As ×4 at 0.1545 0.0000 0.3013; neighbours 3 Zn at 2.54 Å, 4 Eu at 3.05–3.15 Å
As ×4 at 0.8875 0.5000 0.0404; neighbours 4 Zn at 2.52–2.66 Å, 4 Eu at 3.03–3.94 Å
Volume 160.6 Å³ per formula unit, formation energy -0.962 eV/atom

---

AsF5
Space group P6_3/mmc (No. 194), 12 atoms in the conventional cell
Cell: a = 5.632 Å, c = 6.253 Å
As ×2 at 0.6667 0.3333 0.7500; neighbours 5 F at 1.66–1.70 Å
F ×4 at 0.3333 0.6667 0.5225; neighbours 1 As at 1.70 Å
F ×6 at 0.1631 0.3262 0.2500; neighbours 1 As at 1.66 Å
Volume 85.9 Å³ per formula unit, formation energy -2.204 eV/atom

---

FeAs4F18
Space group P2_1/c (No. 14), 46 atoms in the conventional cell
Cell: a = 7.191 Å, b = 12.551 Å, c = 9.919 Å, β = 133.23 °
Fe ×2 at 0.0000 0.0000 0.5000; neighbours 6 F at 2.05–2.07 Å
As ×4 at 0.9127 0.7878 0.9386; neighbours 3 F at 1.70–1.80 Å
As ×2 at 0.5000 0.5000 0.0000; neighbours 6 F at 1.69–1.77 Å
As ×2 at 0.5000 0.5000 0.5000; neighbours 6 F at 1.70–1.77 Å
F ×4 at 0.9599 0.2515 0.1480; neighbours 1 As at 1.70 Å
F ×4 at 0.2152 0.0355 0.7729; neighbours 1 As at 1.77 Å, 1 Fe at 2.05 Å
F ×4 at 0.5070 0.1228 0.0759; neighbours 1 As at 1.70 Å
F ×4 at 0.3235 0.9545 0.0444; neighbours 1 As at 1.70 Å
F ×4 at 0.3913 0.2460 0.2545; neighbours 1 As at 1.70 Å
F ×4 at 0.6706 0.0393 0.4394; neighbours 1 As at 1.77 Å, 1 Fe at 2.07 Å
F ×4 at 0.7756 0.9507 0.7063; neighbours 1 As at 1.72 Å
F ×4 at 0.5595 0.1200 0.6010; neighbours 1 As at 1.69 Å
F ×4 at 0.0304 0.3413 0.9601; neighbours 1 As at 1.80 Å, 1 Fe at 2.07 Å
Volume 326.2 Å³ per formula unit, formation energy -2.291 eV/atom

---

Sm6Fe6As6O5F
Space group P2_1/m (No. 11), 48 atoms in the conventional cell
Cell: a = 7.823 Å, b = 11.738 Å, c = 9.185 Å, β = 115.20 °
Sm ×4 at 0.8049 0.0832 0.8600; neighbours 4 O at 2.29–2.31 Å, 4 As at 3.22 Å, 4 Fe at 3.55–3.58 Å
Sm ×2 at 0.8097 0.7500 0.8511; neighbours 3 O at 2.24–2.30 Å, 1 F at 2.38 Å, 4 As at 3.15–3.21 Å, 4 Fe at 3.48–3.58 Å
Sm ×4 at 0.3009 0.0745 0.8512; neighbours 3 O at 2.26–2.29 Å, 1 F at 2.40 Å, 4 As at 3.14–3.24 Å, 4 Fe at 3.46–3.57 Å
Sm ×2 at 0.2898 0.7500 0.8489; neighbours 3 O at 2.25–2.28 Å, 1 F at 2.39 Å, 4 As at 3.14–3.21 Å, 4 Fe at 3.46–3.57 Å
Fe ×4 at 0.8749 0.0840 0.5004; neighbours 4 As at 2.37 Å, 4 Fe at 2.76–2.78 Å, 4 Sm at 3.46–3.57 Å
Fe ×2 at 0.8744 0.7500 0.4993; neighbours 4 As at 2.37 Å, 4 Fe at 2.76 Å, 4 Sm at 3.46–3.57 Å
Fe ×4 at 0.3763 0.0831 0.5018; neighbours 4 As at 2.37 Å, 4 Fe at 2.76 Å, 4 Sm at 3.50–3.58 Å
Fe ×2 at 0.3733 0.7500 0.4962; neighbours 4 As at 2.37 Å, 4 Fe at 2.76 Å, 4 Sm at 3.55–3.58 Å
As ×2 at 0.9583 0.2500 0.6630; neighbours 4 Fe at 2.37 Å, 4 Sm at 3.22 Å
As ×4 at 0.9540 0.5834 0.6595; neighbours 4 Fe at 2.37 Å, 4 Sm at 3.14–3.23 Å
As ×2 at 0.4551 0.2500 0.6636; neighbours 4 Fe at 2.37 Å, 4 Sm at 3.22 Å
As ×4 at 0.4560 0.5852 0.6608; neighbours 4 Fe at 2.37 Å, 4 Sm at 3.14–3.23 Å
O ×2 at 0.8770 0.2500 0.0031; neighbours 4 Sm at 2.24–2.29 Å
O ×4 at 0.8700 0.5850 0.0001; neighbours 4 Sm at 2.29–2.31 Å
O ×4 at 0.3793 0.5872 0.9986; neighbours 4 Sm at 2.26–2.31 Å
F ×2 at 0.3742 0.2500 0.9987; neighbours 4 Sm at 2.38–2.40 Å
Volume 381.6 Å³ per formula unit, formation energy -1.969 eV/atom

---

Sr2FeAs2F
Space group C2/m (No. 12), 12 atoms in the conventional cell
Cell: a = 11.431 Å, b = 3.779 Å, c = 6.609 Å, β = 110.40 °
Sr ×4 at 0.1427 0.5000 0.6973; neighbours 2 F at 2.54 Å, 5 As at 3.08–3.46 Å, 3 Fe at 3.54–3.87 Å
Fe ×2 at 0.0000 0.0000 0.0000; neighbours 4 As at 2.46 Å, 6 Sr at 3.54–3.87 Å
As ×4 at 0.1303 0.5000 0.1878; neighbours 2 Fe at 2.46 Å, 5 Sr at 3.08–3.46 Å
F ×2 at 0.0000 0.0000 0.5000; neighbours 4 Sr at 2.54 Å
Volume 133.8 Å³ per formula unit, formation energy -1.483 eV/atom

---

SrFeAsF
Space group P4/nmm (No. 129), 8 atoms in the conventional cell, origin choice 2
Cell: a = 3.971 Å, c = 8.955 Å
Sr ×2 at 0.7500 0.7500 0.1599; neighbours 4 F at 2.45 Å, 4 As at 3.27 Å, 4 Fe at 3.64 Å
Fe ×2 at 0.7500 0.2500 0.5000; neighbours 4 As at 2.42 Å, 4 Fe at 2.81 Å, 4 Sr at 3.64 Å
As ×2 at 0.7500 0.7500 0.6537; neighbours 4 Fe at 2.42 Å, 4 Sr at 3.27 Å
F ×2 at 0.7500 0.2500 0.0000; neighbours 4 Sr at 2.45 Å
Volume 70.6 Å³ per formula unit, formation energy -1.974 eV/atom

---

HgHAs2F13
Space group P2_1/c (No. 14), 68 atoms in the conventional cell
Cell: a = 9.394 Å, b = 9.330 Å, c = 10.525 Å, β = 102.94 °
Hg ×4 at 0.7559 0.8290 0.5129; neighbours 8 F at 2.27–2.62 Å
As ×4 at 0.0117 0.8292 0.3247; neighbours 6 F at 1.68–1.77 Å
As ×4 at 0.5087 0.1328 0.3012; neighbours 6 F at 1.68–1.77 Å
H ×4 at 0.6922 0.5260 0.5918; neighbours 1 F at 0.93 Å
F ×4 at 0.7428 0.5706 0.5357; neighbours 1 H at 0.93 Å, 1 Hg at 2.43 Å
F ×4 at 0.9018 0.7042 0.2238; neighbours 1 As at 1.75 Å, 1 Hg at 2.35 Å
F ×4 at 0.1106 0.9532 0.4331; neighbours 1 As at 1.74 Å, 1 Hg at 2.39 Å
F ×4 at 0.8557 0.9316 0.3176; neighbours 1 As at 1.74 Å, 1 Hg at 2.62 Å
F ×4 at 0.9616 0.7450 0.4592; neighbours 1 As at 1.77 Å, 1 Hg at 2.27 Å
F ×4 at 0.1562 0.7181 0.3461; neighbours 1 As at 1.68 Å
F ×4 at 0.0502 0.9138 0.1956; neighbours 1 As at 1.68 Å
F ×4 at 0.6077 0.0196 0.4206; neighbours 1 As at 1.74 Å, 1 Hg at 2.33 Å
F ×4 at 0.4021 0.2475 0.1887; neighbours 1 As at 1.74 Å, 1 Hg at 2.42 Å
F ×4 at 0.3570 0.0305 0.2991; neighbours 1 As at 1.71 Å
F ×4 at 0.4571 0.2316 0.4273; neighbours 1 As at 1.77 Å, 1 Hg at 2.30 Å
F ×4 at 0.6542 0.2407 0.3145; neighbours 1 As at 1.68 Å
F ×4 at 0.5541 0.0334 0.1795; neighbours 1 As at 1.71 Å
Volume 224.8 Å³ per formula unit, formation energy -2.079 eV/atom


Relaxed crystal structure (±0.05 eV per atom)

### LiH6AsO3F6
Space group P6_3mc (No. 186), 34 atoms in the conventional cell
Cell: a = 8.312 Å, c = 5.388 Å
Li ×2 at 0.0000 0.0000 0.3100
As ×2 at 0.6667 0.3333 0.9181
H ×12 at 0.2434 0.3027 0.0677
O ×6 at 0.8894 0.1106 0.5598
F ×6 at 0.5688 0.1375 0.7321
F ×6 at 0.5298 0.7649 0.6001
Volume 161.2 Å³ per formula unit, formation energy -30.96 eV per formula unit